Relaxed crystal structures (computed, from a machine-learned potential, ±1.2 kcal/mol per atom)

LiMnVP4O14
Space group P1 (No. 1), 63 atoms in the conventional cell
Cell: a = 6.939 Å, b = 7.960 Å, c = 13.734 Å, α = 89.91 °, β = 79.78 °, γ = 88.10 °
Li: neighbours 4 O at 1.95–2.22 Å
Mn: neighbours 6 O at 1.88–2.24 Å
V: neighbours 6 O at 1.82–2.00 Å
P: neighbours 4 O at 1.47–1.61 Å
O: neighbours 1 to 2 P at 1.47–1.61 Å, 0 to 1 V at 1.82–2.00 Å, 0 to 1 Mn at 1.88–2.24 Å, 0 to 1 Li at 1.95–2.22 Å
Volume 248.7 Å³ per formula unit, formation energy -1191 kcal/mol

MgNi2P2O10
Space group Fddd (No. 70), 120 atoms in the conventional cell, origin choice 2
Cell: a = 6.853 Å, b = 10.894 Å, c = 15.954 Å
Mg ×8 at 0.1250 0.6250 0.6250; neighbours 4 O at 2.13 Å
Ni ×16 at 0.7500 0.7500 0.5000; neighbours 6 O at 1.78–2.09 Å
P ×16 at 0.8750 0.8750 0.6690; neighbours 4 O at 1.54 Å
O ×32 at 0.5495 0.8649 0.5210; neighbours 1 P at 1.54 Å, 1 Ni at 1.89 Å
O ×16 at 0.3750 0.8750 0.7983; neighbours 2 Ni at 1.78 Å
O ×32 at 0.0973 0.0112 0.8635; neighbours 1 P at 1.54 Å, 1 Ni at 2.09 Å, 1 Mg at 2.13 Å
Volume 148.9 Å³ per formula unit, formation energy -617 kcal/mol

NaAlSnP2SO12
Space group Cc (No. 9), 72 atoms in the conventional cell
Cell: a = 14.605 Å, b = 8.413 Å, c = 8.815 Å, β = 124.40 °
Na ×4 at 0.7578 0.7720 0.4938; neighbours 6 O at 2.34–2.67 Å
Al ×4 at 0.6011 0.7642 0.0658; neighbours 6 O at 1.81–2.08 Å
Sn ×4 at 0.8948 0.7513 0.9386; neighbours 6 O at 1.96–2.05 Å
P ×4 at 0.5055 0.9587 0.2567; neighbours 4 O at 1.51–1.54 Å
P ×4 at 0.8536 0.8861 0.2528; neighbours 4 O at 1.51–1.54 Å
S ×4 at 0.6438 0.4064 0.2533; neighbours 4 O at 1.44–1.48 Å
O ×4 at 0.4283 0.0558 0.0825; neighbours 1 P at 1.53 Å, 1 Sn at 1.96 Å
O ×4 at 0.5505 0.3379 0.0801; neighbours 1 S at 1.47 Å, 1 Sn at 2.01 Å
O ×4 at 0.3517 0.3748 0.0774; neighbours 1 P at 1.53 Å, 1 Sn at 1.96 Å
O ×4 at 0.0715 0.4396 0.9266; neighbours 1 P at 1.51 Å, 1 Al at 1.81 Å
O ×4 at 0.9609 0.1747 0.9211; neighbours 1 P at 1.51 Å, 1 Al at 1.85 Å
O ×4 at 0.1445 0.1389 0.9121; neighbours 1 S at 1.44 Å, 1 Al at 2.08 Å
O ×4 at 0.9250 0.6543 0.7644; neighbours 1 P at 1.54 Å, 1 Sn at 2.00 Å, 1 Na at 2.46 Å
O ×4 at 0.8380 0.9336 0.7633; neighbours 1 P at 1.54 Å, 1 Sn at 2.00 Å, 1 Na at 2.39 Å
O ×4 at 0.7402 0.6574 0.7593; neighbours 1 S at 1.48 Å, 1 Sn at 2.05 Å, 1 Na at 2.67 Å
O ×4 at 0.5853 0.8618 0.2363; neighbours 1 P at 1.51 Å, 1 Al at 1.84 Å, 1 Na at 2.37 Å
O ×4 at 0.6425 0.5782 0.2386; neighbours 1 S at 1.45 Å, 1 Al at 2.02 Å, 1 Na at 2.50 Å
O ×4 at 0.7550 0.7983 0.2273; neighbours 1 P at 1.52 Å, 1 Al at 1.88 Å, 1 Na at 2.34 Å
Volume 223.4 Å³ per formula unit, formation energy -991 kcal/mol

K4Na4Mo3W5O24
Space group Pmm2 (No. 25), 40 atoms in the conventional cell
Cell: a = 7.773 Å, b = 7.792 Å, c = 7.769 Å
K ×4 at 0.7510 0.7530 0.7488; neighbours 12 O at 2.73–2.79 Å
Na ×4 at 0.7529 0.7587 0.2526; neighbours 12 O at 2.66–2.82 Å
Mo ×1 at 0.5000 0.0000 0.4978; neighbours 6 O at 1.93–2.00 Å
Mo ×1 at 0.0000 0.0000 0.0018; neighbours 6 O at 1.92–1.99 Å
Mo ×1 at 0.0000 0.0000 0.4977; neighbours 6 O at 1.94–1.99 Å
W ×1 at 0.5000 0.5000 0.0021; neighbours 6 O at 1.91–1.95 Å
W ×1 at 0.5000 0.5000 0.4970; neighbours 6 O at 1.90–1.97 Å
W ×1 at 0.5000 0.0000 0.0024; neighbours 6 O at 1.90–1.97 Å
W ×1 at 0.0000 0.5000 0.0021; neighbours 6 O at 1.90–1.96 Å
W ×1 at 0.0000 0.5000 0.4972; neighbours 6 O at 1.90–1.96 Å
O ×2 at 0.7488 0.5000 0.0036; neighbours 2 W at 1.93–1.95 Å, 2 K at 2.79 Å, 2 Na at 2.79 Å
O ×2 at 0.7497 0.5000 0.4954; neighbours 2 W at 1.94 Å, 2 Na at 2.76 Å, 2 K at 2.79 Å
O ×2 at 0.7461 0.0000 0.0051; neighbours 1 W at 1.91 Å, 1 Mo at 1.97 Å, 2 Na at 2.69 Å, 2 K at 2.77 Å
O ×2 at 0.7485 0.0000 0.4951; neighbours 2 Mo at 1.93–1.95 Å, 2 Na at 2.66 Å, 2 K at 2.75 Å
O ×2 at 0.5000 0.7471 0.0043; neighbours 2 W at 1.93–1.97 Å, 2 Na at 2.76 Å, 2 K at 2.78 Å
O ×2 at 0.5000 0.7444 0.4952; neighbours 1 W at 1.90 Å, 1 Mo at 1.99 Å, 2 Na at 2.73 Å, 2 K at 2.77 Å
O ×2 at 0.0000 0.7444 0.0045; neighbours 1 W at 1.90 Å, 1 Mo at 1.99 Å, 2 Na at 2.72 Å, 2 K at 2.77 Å
O ×2 at 0.0000 0.7441 0.4948; neighbours 1 W at 1.90 Å, 1 Mo at 1.99 Å, 2 Na at 2.69 Å, 2 K at 2.77 Å
O ×1 at 0.5000 0.5000 0.7509; neighbours 2 W at 1.95–1.97 Å, 4 K at 2.77 Å
O ×1 at 0.5000 0.5000 0.2484; neighbours 2 W at 1.91–1.93 Å, 4 Na at 2.82 Å
O ×1 at 0.5000 0.0000 0.7547; neighbours 1 W at 1.92 Å, 1 Mo at 2.00 Å, 4 K at 2.74 Å
O ×1 at 0.5000 0.0000 0.2469; neighbours 1 W at 1.90 Å, 1 Mo at 1.95 Å, 4 Na at 2.72 Å
O ×1 at 0.0000 0.5000 0.7500; neighbours 2 W at 1.96 Å, 4 K at 2.76 Å
O ×1 at 0.0000 0.5000 0.2493; neighbours 2 W at 1.92 Å, 4 Na at 2.78 Å
O ×1 at 0.0000 0.0000 0.7514; neighbours 2 Mo at 1.95–1.97 Å, 4 K at 2.73 Å
O ×1 at 0.0000 0.0000 0.2484; neighbours 2 Mo at 1.92–1.94 Å, 4 Na at 2.69 Å
Volume 470.5 Å³ per formula unit, formation energy -2058 kcal/mol

HfSnS3
Space group Pnma (No. 62), 20 atoms in the conventional cell
Cell: a = 9.155 Å, b = 3.681 Å, c = 13.809 Å
Hf ×4 at 0.3382 0.7500 0.9497; neighbours 6 S at 2.51–2.57 Å
Sn ×4 at 0.9593 0.7500 0.1709; neighbours 4 S at 2.60–3.07 Å
S ×4 at 0.0143 0.2500 0.6072; neighbours 3 Hf at 2.56 Å, 1 Sn at 3.07 Å
S ×4 at 0.1698 0.2500 0.0067; neighbours 2 Hf at 2.53 Å, 1 Sn at 2.72 Å
S ×4 at 0.2292 0.7500 0.7832; neighbours 1 Hf at 2.51 Å, 2 Sn at 2.60 Å
Volume 116.3 Å³ per formula unit, formation energy -149 kcal/mol

Ti3Ni4
Space group R-3 (No. 148), 42 atoms in the conventional cell
Cell: a = 11.214 Å, c = 5.036 Å
Ti ×18 at 0.8226 0.0431 0.2841; neighbours 9 Ni at 2.44–2.74 Å, 9 Ti at 2.91–3.93 Å
Ni ×18 at 0.0520 0.2632 0.2069; neighbours 7 Ti at 2.44–2.74 Å, 5 Ni at 2.58–3.08 Å
Ni ×3 at 0.3333 0.6667 0.6667; neighbours 8 Ni at 2.52–2.90 Å, 6 Ti at 2.68 Å
Ni ×3 at 0.3333 0.6667 0.1667; neighbours 6 Ti at 2.52 Å, 8 Ni at 2.52–3.08 Å
Volume 91.4 Å³ per formula unit, formation energy -62 kcal/mol

Nd15Ge9C
Space group P6_3mc (No. 186), 50 atoms in the conventional cell
Cell: a = 15.028 Å, c = 6.672 Å
Nd ×12 at 0.6770 0.0211 0.4982; neighbours 6 Ge at 3.06–3.22 Å, 10 Nd at 3.38–5.00 Å
Nd ×6 at 0.5875 0.4125 0.7707; neighbours 1 C at 2.54 Å, 5 Ge at 3.06–3.85 Å, 10 Nd at 3.57–4.24 Å
Nd ×6 at 0.7456 0.2544 0.2145; neighbours 1 C at 2.53 Å, 4 Ge at 3.04–3.19 Å, 10 Nd at 3.56–4.24 Å
Nd ×6 at 0.9192 0.0808 0.7676; neighbours 5 Ge at 3.02–3.90 Å, 10 Nd at 3.64–3.94 Å
Ge ×6 at 0.8676 0.1324 0.2192; neighbours 9 Nd at 3.02–3.90 Å
Ge ×6 at 0.5328 0.4672 0.2342; neighbours 9 Nd at 3.04–3.85 Å
Ge ×6 at 0.8017 0.1983 0.7889; neighbours 8 Nd at 3.06–3.22 Å
C ×2 at 0.6667 0.3333 0.9934; neighbours 6 Nd at 2.53 Å
Volume 652.5 Å³ per formula unit, formation energy -481 kcal/mol

RhSbSe
Space group P2_13 (No. 198), 12 atoms in the conventional cell
Cell: a = 6.155 Å
Sb ×4 at 0.3765 0.8765 0.6235; neighbours 3 Rh at 2.58 Å, 1 Se at 2.61 Å
Rh ×4 at 0.0052 0.5052 0.9948; neighbours 3 Se at 2.53 Å, 3 Sb at 2.58 Å
Se ×4 at 0.6216 0.1216 0.3784; neighbours 3 Rh at 2.53 Å, 1 Sb at 2.61 Å
Volume 58.3 Å³ per formula unit, formation energy -47 kcal/mol